# Zn3H4P2O8 polymorphs (calculated, ±11 kJ/mol)

1) P2_1/c, 233.0 Å³ per formula unit, relative energy 35.4 kJ/mol; a = 5.227 Å, b = 10.333 Å, c = 17.926 Å, β = 105.8 °
   Zn: 0 to 1 H at 1.51 Å, 2 to 4 O at 1.85–2.25 Å
   P: 4 O at 1.50–1.58 Å
   H: 0 to 1 H at 0.74 Å, 0 to 1 O at 0.98 Å, 0 to 1 Zn at 1.51 Å
   O: 1 P at 1.50–1.58 Å, 0 to 2 Zn at 1.85–2.25 Å, 0 to 1 H at 0.98 Å

2) P-1, 209.5 Å³ per formula unit, relative energy 0.0 kJ/mol; a = 5.334 Å, b = 5.845 Å, c = 7.579 Å, α = 112.5 °, β = 105.0 °, γ = 90.1 °
   Zn: 4 O at 1.92–2.00 Å
   P: 4 O at 1.50–1.58 Å
   O: 1 P at 1.50–1.58 Å, 1 to 2 Zn at 1.92–2.00 Å

---

# ZnH20N2S2O14 polymorphs (±7 meV/atom)

A) P2_1/c, 334.0 Å³ per formula unit, energy above the lowest 0 meV/atom
   Zn: 6 O at 2.06–2.10 Å
   H: 0 to 1 N at 1.02 Å, 0 to 1 O at 0.97 Å
   S: 4 O at 1.46–1.49 Å
   N: 4 H at 1.02 Å
   O: 0 to 1 S at 1.46–1.49 Å, 0 to 2 H at 0.97 Å, 0 to 1 Zn at 2.06–2.10 Å

B) P2_1/c, 352.3 Å³ per formula unit, energy above the lowest 174 meV/atom
   Zn: 6 O at 2.06–2.10 Å
   H: 0 to 1 N at 1.04 Å, 0 to 1 O at 0.97 Å
   S: 4 O at 1.45–1.49 Å
   N: 3 H at 1.04 Å
   O: 0 to 1 S at 1.45–1.49 Å, 0 to 2 H at 0.97 Å, 0 to 1 Zn at 2.06–2.10 Å

C) P2_1/c, 352.5 Å³ per formula unit, energy above the lowest 18 meV/atom
   Zn: 6 O at 2.08–2.13 Å
   H: 0 to 1 N at 1.02 Å, 0 to 1 O at 0.97 Å
   S: 4 O at 1.47–1.49 Å
   N: 4 H at 1.02 Å
   O: 0 to 1 S at 1.47–1.49 Å, 0 to 2 H at 0.97 Å, 0 to 1 Zn at 2.08–2.13 Å

---

# Relaxed crystal structures (±5 kJ/mol per atom)

MgZn2H16P4O20
Space group P1 (No. 1), 43 atoms in the conventional cell
Cell: a = 6.884 Å, b = 7.414 Å, c = 9.337 Å, α = 105.72 °, β = 107.14 °, γ = 97.43 °
Mg ×1 at 0.2019 0.0157 0.4027; neighbours 2 O at 2.07–2.15 Å
Zn ×1 at 0.0031 0.0192 0.9929; neighbours 6 O at 2.00–2.17 Å
Zn ×1 at 0.9809 0.5146 0.5094; neighbours 6 O at 2.03–2.29 Å
P ×1 at 0.2333 0.6402 0.9179; neighbours 4 O at 1.47–1.60 Å
P ×1 at 0.7596 0.3832 0.0932; neighbours 4 O at 1.48–1.61 Å
P ×1 at 0.3608 0.4305 0.1429; neighbours 4 O at 1.48–1.60 Å
P ×1 at 0.6371 0.5899 0.8599; neighbours 4 O at 1.48–1.62 Å
H ×1 at 0.9592 0.9713 0.7002; neighbours 1 O at 0.97 Å
H ×1 at 0.9306 0.8018 0.1468; neighbours 1 O at 0.97 Å
H ×1 at 0.1937 0.0507 0.8021; neighbours 1 O at 0.99 Å
H ×1 at 0.8101 0.9574 0.1999; neighbours 1 O at 1.00 Å
H ×1 at 0.3288 0.7728 0.6525; neighbours 1 O at 0.98 Å
H ×1 at 0.6808 0.1817 0.4112; neighbours 1 O at 0.98 Å
H ×1 at 0.2779 0.7370 0.4758; neighbours 1 O at 0.99 Å
H ×1 at 0.6843 0.3222 0.5750; neighbours 1 O at 0.97 Å
H ×1 at 0.2002 0.3289 0.3548; neighbours 1 O at 0.98 Å
H ×1 at 0.7642 0.7117 0.6457; neighbours 1 O at 0.98 Å
H ×1 at 0.3031 0.3694 0.5381; neighbours 1 O at 0.98 Å
H ×1 at 0.6736 0.6767 0.4617; neighbours 1 O at 0.98 Å
H ×1 at 0.4229 0.0500 0.6938; neighbours 1 O at 0.98 Å
H ×1 at 0.5672 0.8583 0.2831; neighbours 1 O at 0.98 Å
H ×1 at 0.5526 0.0579 0.8637; neighbours 1 O at 0.98 Å
H ×1 at 0.4763 0.9585 0.1659; neighbours 1 O at 0.98 Å
O ×1 at 0.2077 0.4846 0.0046; neighbours 2 P at 1.59 Å
O ×1 at 0.7882 0.5425 0.0083; neighbours 2 P at 1.61 Å
O ×1 at 0.4748 0.6699 0.9377; neighbours 2 P at 1.59 Å
O ×1 at 0.5150 0.3416 0.0593; neighbours 2 P at 1.59 Å
O ×1 at 0.2140 0.8296 0.0150; neighbours 1 P at 1.50 Å, 1 Zn at 2.15 Å
O ×1 at 0.7928 0.1974 0.0034; neighbours 1 P at 1.49 Å, 1 Zn at 2.09 Å
O ×1 at 0.0964 0.5524 0.7511; neighbours 1 P at 1.47 Å, 1 Zn at 2.08 Å
O ×1 at 0.8844 0.4753 0.2633; neighbours 1 P at 1.48 Å, 1 Zn at 2.12 Å
O ×1 at 0.4755 0.6037 0.2814; neighbours 1 P at 1.48 Å
O ×1 at 0.5388 0.4153 0.7199; neighbours 1 P at 1.48 Å
O ×1 at 0.2350 0.2646 0.1629; neighbours 1 P at 1.50 Å, 1 Zn at 2.14 Å
O ×1 at 0.7640 0.7593 0.8463; neighbours 1 P at 1.49 Å, 1 Zn at 2.17 Å
O ×1 at 0.0521 0.0608 0.8019; neighbours 2 H at 0.97–0.99 Å, 1 Zn at 2.00 Å
O ×1 at 0.9453 0.9407 0.1841; neighbours 2 H at 0.97–1.00 Å, 1 Mg at 2.15 Å, 1 Zn at 2.15 Å
O ×1 at 0.2718 0.6668 0.5514; neighbours 2 H at 0.98 Å, 1 Zn at 2.04 Å
O ×1 at 0.7401 0.3098 0.4895; neighbours 2 H at 0.97 Å, 1 Zn at 2.03 Å
O ×1 at 0.1774 0.2987 0.4456; neighbours 2 H at 0.98 Å, 1 Mg at 2.07 Å, 1 Zn at 2.29 Å
O ×1 at 0.8032 0.7170 0.5539; neighbours 2 H at 0.98 Å, 1 Zn at 2.09 Å
O ×1 at 0.4164 0.0011 0.7803; neighbours 2 H at 0.98 Å
O ×1 at 0.6048 0.9693 0.2511; neighbours 2 H at 0.98 Å
Volume 426.9 Å³ per formula unit, formation energy -6487 kJ/mol

---

MgZn2H24P2O20
Space group P2_1/c (No. 14), 98 atoms in the conventional cell
Cell: a = 10.814 Å, b = 6.928 Å, c = 11.683 Å, β = 104.81 °
Mg ×2 at 0.0000 0.0000 0.5000; neighbours 6 O at 2.02–2.07 Å
Zn ×4 at 0.5708 0.2001 0.3865; neighbours 4 O at 1.93–1.98 Å
P ×4 at 0.6378 0.3646 0.1586; neighbours 4 O at 1.53–1.56 Å
H ×4 at 0.3932 0.4741 0.3191; neighbours 1 O at 0.98 Å
H ×4 at 0.3389 0.2622 0.3283; neighbours 1 O at 0.98 Å
H ×4 at 0.8050 0.0763 0.3039; neighbours 1 O at 0.97 Å
H ×4 at 0.9245 0.9835 0.2703; neighbours 1 O at 0.98 Å
H ×4 at 0.8258 0.8868 0.6134; neighbours 1 O at 0.98 Å
H ×4 at 0.8059 0.7537 0.5026; neighbours 1 O at 0.99 Å
H ×4 at 0.0430 0.6531 0.4144; neighbours 1 O at 0.98 Å
H ×4 at 0.1764 0.7557 0.4572; neighbours 1 O at 0.98 Å
H ×4 at 0.6170 0.7341 0.3982; neighbours 1 O at 0.97 Å
H ×4 at 0.7049 0.6104 0.3402; neighbours 1 O at 0.97 Å
H ×4 at 0.0030 0.3498 0.3662; neighbours 1 O at 0.97 Å
H ×4 at 0.8861 0.4718 0.2893; neighbours 1 O at 0.98 Å
O ×4 at 0.6539 0.2042 0.2549; neighbours 1 P at 1.56 Å, 1 Zn at 1.97 Å
O ×4 at 0.4103 0.3497 0.3593; neighbours 2 H at 0.98 Å, 1 Zn at 1.98 Å
O ×4 at 0.5004 0.9363 0.3699; neighbours 1 P at 1.53 Å, 1 Zn at 1.97 Å
O ×4 at 0.6686 0.2252 0.5488; neighbours 1 P at 1.54 Å, 1 Zn at 1.93 Å
O ×4 at 0.7328 0.5285 0.2055; neighbours 1 P at 1.54 Å
O ×4 at 0.8779 0.9906 0.3319; neighbours 2 H at 0.97 Å, 1 Mg at 2.07 Å
O ×4 at 0.8719 0.8294 0.5597; neighbours 2 H at 0.98 Å, 1 Mg at 2.07 Å
O ×4 at 0.0880 0.7579 0.4642; neighbours 2 H at 0.98 Å, 1 Mg at 2.02 Å
O ×4 at 0.6843 0.6368 0.4152; neighbours 2 H at 0.97 Å
O ×4 at 0.9788 0.4698 0.3235; neighbours 2 H at 0.97 Å
Volume 423.1 Å³ per formula unit, formation energy -7077 kJ/mol

---

# Zn2H2SiO5 polymorphs (±6 kJ/mol)

1) Imm2, 114.3 Å³ per formula unit, energy above the lowest 0.0 kJ/mol; a = 8.403 Å, b = 10.697 Å, c = 5.086 Å
   Zn: 4 O at 1.94–1.97 Å
   Si: 4 O at 1.61 Å
   H: 1 O at 0.97 Å
   O: 0 to 2 Si at 1.61 Å, 0 to 2 Zn at 1.94–1.97 Å, 0 to 2 H at 0.97 Å
2) Cm, 114.3 Å³ per formula unit, energy above the lowest 0.0 kJ/mol; a = 11.839 Å, b = 8.408 Å, c = 5.082 Å, β = 115.3 °
   Zn: 4 O at 1.94–1.97 Å
   Si: 4 O at 1.61 Å
   H: 1 O at 0.97 Å
   O: 0 to 2 Si at 1.61 Å, 0 to 2 Zn at 1.94–1.97 Å, 0 to 2 H at 0.97 Å

---

# Zn2HPO5 polymorphs (±1.4 kcal/mol)

a) P-1, 96.2 Å³ per formula unit, relative energy 0.0 kcal/mol; a = 5.529 Å, b = 5.673 Å, c = 6.448 Å, α = 77.3 °, β = 77.2 °, γ = 87.0 °
   Zn: 5 O at 1.96–2.16 Å
   P: 4 O at 1.52–1.54 Å
   H: 1 O at 0.97 Å
   O: 0 to 1 P at 1.52–1.54 Å, 1 to 3 Zn at 1.96–2.16 Å, 0 to 1 H at 0.97 Å
b) Pnnm, 98.8 Å³ per formula unit, relative energy 1.8 kcal/mol; a = 8.016 Å, b = 8.289 Å, c = 5.945 Å
   Zn: 5 to 6 O at 1.99–2.25 Å
   P: 4 O at 1.54 Å
   H: 1 O at 0.96 Å
   O: 0 to 1 H at 0.96 Å, 2 to 3 Zn at 1.99–2.25 Å, 0 to 1 P at 1.54 Å

---

# Na6ZnH4S4O18 polymorphs (±20 kJ/mol)

a) P1, 435.5 Å³ per formula unit, relative energy 2036.4 kJ/mol
   Na: 5 to 8 O at 2.20–2.95 Å
   Zn: 4 O at 1.96–2.04 Å
   H: 1 O at 0.96–0.98 Å
   S: 3 O at 1.46–1.97 Å
   O: 0 to 1 O at 1.47–1.49 Å, 0 to 1 Zn at 1.96–2.04 Å, 1 to 3 Na at 2.20–2.95 Å, 0 to 1 H at 0.96–0.98 Å, 0 to 2 S at 1.46–1.97 Å

b) P-1, 366.3 Å³ per formula unit, relative energy 0.0 kJ/mol
   Na: 6 to 8 O at 2.33–2.95 Å
   Zn: 6 O at 2.02–2.12 Å
   H: 1 O at 0.98 Å
   S: 4 O at 1.47–1.49 Å
   O: 0 to 1 S at 1.47–1.49 Å, 0 to 1 Zn at 2.02–2.12 Å, 1 to 3 Na at 2.33–2.95 Å, 0 to 2 H at 0.98 Å

---

# ZnH2O2 polymorphs (±7 meV/atom)

A) P2_12_12_1, 45.0 Å³ per formula unit, relative energy 23 meV/atom
   Zn: 4 O at 1.93–1.98 Å
   H: 1 O at 0.97 Å
   O: 1 H at 0.97 Å, 2 Zn at 1.93–1.98 Å

B) P2_12_12_1, 52.1 Å³ per formula unit, relative energy 2 meV/atom
   Zn: 4 O at 1.94–1.97 Å
   H: 1 O at 0.98 Å
   O: 1 H at 0.98 Å, 2 Zn at 1.94–1.97 Å

C) P-3m1, 40.0 Å³ per formula unit, relative energy 26 meV/atom
   Zn: 6 O at 2.10 Å
   H: 1 O at 0.96 Å
   O: 1 H at 0.96 Å, 3 Zn at 2.10 Å

D) P2_12_12_1, 52.5 Å³ per formula unit, relative energy 0 meV/atom
   Zn: 4 O at 1.94–1.97 Å
   H: 1 O at 0.98 Å
   O: 1 H at 0.98 Å, 2 Zn at 1.94–1.97 Å

E) P1, 50.4 Å³ per formula unit, relative energy 25 meV/atom
   Zn: 4 O at 1.90–2.02 Å
   H: 1 O at 0.97–0.98 Å
   O: 1 H at 0.97–0.98 Å, 2 Zn at 1.90–2.02 Å

F) P1, 50.5 Å³ per formula unit, relative energy 29 meV/atom
   Zn: 4 O at 1.90–2.00 Å
   H: 1 O at 0.97–0.98 Å
   O: 1 H at 0.97–0.98 Å, 2 Zn at 1.90–2.00 Å

---

# Relaxed crystal structures (±5 kJ/mol per atom)

KZnV5H16O22
Space group P-1 (No. 2), 90 atoms in the conventional cell
Cell: a = 8.866 Å, b = 10.313 Å, c = 11.656 Å, α = 106.87 °, β = 109.22 °, γ = 97.11 °
K ×2 at 0.3946 0.7814 0.4775; neighbours 9 O at 2.70–3.51 Å, 2 H at 2.83–2.86 Å
V ×2 at 0.3645 0.5575 0.0411; neighbours 6 O at 1.68–2.13 Å
V ×2 at 0.6118 0.4805 0.2513; neighbours 6 O at 1.61–2.37 Å
V ×2 at 0.6272 0.7607 0.9922; neighbours 6 O at 1.60–2.41 Å
V ×2 at 0.8808 0.6630 0.2126; neighbours 6 O at 1.67–2.18 Å
V ×2 at 0.5993 0.8114 0.2695; neighbours 6 O at 1.61–2.47 Å
Zn ×2 at 0.9773 0.8023 0.8104; neighbours 4 O at 1.89–2.14 Å
H ×2 at 0.1597 0.9716 0.3872
H ×2 at 0.0980 0.2699 0.9826; neighbours 1 O at 1.00 Å
H ×2 at 0.9058 0.9198 0.3354; neighbours 1 O at 0.96 Å
H ×2 at 0.6855 0.2709 0.0992; neighbours 1 O at 0.97 Å
H ×2 at 0.7073 0.0503 0.1468; neighbours 1 O at 0.98 Å
H ×2 at 0.6310 0.7036 0.6737; neighbours 1 O at 0.97 Å
H ×2 at 0.7313 0.0455 0.0239; neighbours 1 O at 0.98 Å
H ×2 at 0.8830 0.2341 0.9935; neighbours 1 O at 0.96 Å
H ×2 at 0.0033 0.9272 0.1306; neighbours 1 O at 0.98 Å
H ×2 at 0.1828 0.0266 0.2110; neighbours 1 O at 0.97 Å
H ×2 at 0.8395 0.9526 0.5905
H ×2 at 0.9290 0.4408 0.0735; neighbours 1 O at 0.99 Å
H ×2 at 0.1534 0.6864 0.2146; neighbours 1 O at 0.97 Å
H ×2 at 0.7138 0.4982 0.6973; neighbours 1 K at 2.83 Å
H ×2 at 0.2573 0.4872 0.3522; neighbours 1 K at 2.86 Å
H ×2 at 0.3042 0.3013 0.5596; neighbours 1 O at 0.98 Å
O ×2 at 0.8397 0.8327 0.3248; neighbours 1 H at 0.96 Å, 2 V at 1.98–2.01 Å
O ×2 at 0.6139 0.6025 0.1073; neighbours 6 V at 2.03–2.47 Å
O ×2 at 0.3831 0.6635 0.9126; neighbours 1 H at 0.97 Å, 3 V at 2.04–2.13 Å
O ×2 at 0.3674 0.7018 0.1560; neighbours 2 V at 1.68–2.01 Å, 1 K at 3.51 Å
O ×2 at 0.6173 0.5766 0.8752; neighbours 3 V at 1.90–1.97 Å
O ×2 at 0.8438 0.5614 0.2937; neighbours 2 V at 1.67–1.96 Å
O ×2 at 0.6043 0.3917 0.3428; neighbours 1 V at 1.61 Å, 1 K at 3.12 Å
O ×2 at 0.6031 0.6699 0.3569; neighbours 1 H at 0.98 Å, 2 V at 2.01 Å, 1 K at 2.83 Å
O ×2 at 0.6085 0.8725 0.1280; neighbours 2 V at 1.74–1.95 Å
O ×2 at 0.6320 0.8571 0.9068; neighbours 1 V at 1.60 Å
O ×2 at 0.8542 0.7733 0.0819; neighbours 1 H at 1.00 Å, 2 V at 1.91–2.12 Å
O ×2 at 0.4289 0.0580 0.6316; neighbours 1 V at 1.61 Å, 2 K at 2.81–2.95 Å
O ×2 at 0.8709 0.5143 0.0582; neighbours 1 H at 0.99 Å, 2 V at 1.94–1.96 Å
O ×2 at 0.1077 0.7312 0.2760; neighbours 1 H at 0.97 Å, 1 V at 1.86 Å, 1 K at 2.70 Å
O ×2 at 0.8170 0.2024 0.3774; neighbours 1 O at 1.21 Å, 1 K at 2.90 Å
O ×2 at 0.8254 0.7386 0.6336; neighbours 1 O at 1.48 Å, 1 Zn at 1.91 Å
O ×2 at 0.7630 0.1091 0.1129; neighbours 2 H at 0.98 Å, 1 Zn at 2.14 Å
O ×2 at 0.9151 0.1575 0.4456; neighbours 1 O at 1.21 Å, 1 K at 3.23 Å
O ×2 at 0.9817 0.2895 0.0674; neighbours 1 H at 0.96 Å, 1 Zn at 1.89 Å
O ×2 at 0.0818 0.0078 0.1368; neighbours 2 H at 0.97–0.98 Å, 1 Zn at 2.06 Å
O ×2 at 0.0441 0.4786 0.4729; neighbours 1 O at 1.21 Å
O ×2 at 0.3180 0.2182 0.3423; neighbours 1 H at 0.97 Å, 1 O at 1.48 Å, 1 K at 2.72 Å
Volume 467.1 Å³ per formula unit, formation energy -6031 kJ/mol

HfZrAu2
Space group Amm2 (No. 38), 8 atoms in the conventional cell
Cell: a = 4.409 Å, b = 3.368 Å, c = 10.531 Å
Hf ×2 at 0.0000 0.5000 0.7744; neighbours 7 Au at 2.82–2.97 Å, 2 Hf at 3.37 Å, 6 Zr at 3.48–3.85 Å
Zr ×2 at 0.5000 0.0000 0.9743; neighbours 7 Au at 2.79–2.99 Å, 2 Zr at 3.37 Å, 6 Hf at 3.48–3.85 Å
Au ×2 at 0.5000 0.0000 0.7090; neighbours 3 Zr at 2.79–2.99 Å, 4 Au at 2.82–3.37 Å, 4 Hf at 2.86 Å
Au ×2 at 0.0000 0.5000 0.0422; neighbours 4 Au at 2.82–3.37 Å, 3 Hf at 2.82–2.97 Å, 4 Zr at 2.86 Å
Volume 78.2 Å³ per formula unit, formation energy -198 kJ/mol

Ti5Nb5Ge6
Space group Amm2 (No. 38), 32 atoms in the conventional cell
Cell: a = 5.291 Å, b = 13.161 Å, c = 7.647 Å
Ti ×4 at 0.5000 0.3726 0.3734; neighbours 5 Ge at 2.57–2.83 Å, 5 Nb at 3.17–3.40 Å, 5 Ti at 3.27–3.35 Å
Ti ×2 at 0.0000 0.0000 0.7422; neighbours 5 Ge at 2.58–2.81 Å, 4 Nb at 3.16 Å, 6 Ti at 3.29–3.37 Å
Ti ×4 at 0.0000 0.6262 0.6254; neighbours 5 Ge at 2.58–2.84 Å, 6 Nb at 3.18–3.29 Å, 4 Ti at 3.27–3.37 Å
Nb ×8 at 0.2497 0.8335 0.4995; neighbours 3 Nb at 2.64–3.15 Å, 6 Ge at 2.70–2.72 Å, 5 Ti at 3.16–3.20 Å
Nb ×2 at 0.5000 0.0000 0.2608; neighbours 5 Ge at 2.61–2.81 Å, 4 Nb at 3.15 Å, 6 Ti at 3.29–3.40 Å
Ge ×2 at 0.5000 0.0000 0.6187; neighbours 4 Ti at 2.57–2.81 Å, 5 Nb at 2.72–2.74 Å
Ge ×4 at 0.5000 0.6941 0.6919; neighbours 4 Ti at 2.59–2.84 Å, 5 Nb at 2.61–2.72 Å
Ge ×2 at 0.0000 0.0000 0.3842; neighbours 3 Ti at 2.58–2.74 Å, 6 Nb at 2.71–2.81 Å
Ge ×4 at 0.0000 0.8077 0.8072; neighbours 5 Ti at 2.58–2.83 Å, 4 Nb at 2.71 Å
Volume 266.3 Å³ per formula unit, formation energy -968 kJ/mol

---

# KZnV5H16O22 polymorphs (±7 kcal/mol)

a) P-1, 430.9 Å³ per formula unit, energy above the lowest 0.0 kcal/mol; a = 8.564 Å, b = 10.754 Å, c = 11.131 Å, α = 64.1 °, β = 76.0 °, γ = 70.1 °
   K: 10 O at 2.76–3.14 Å
   V: 6 O at 1.60–2.34 Å
   Zn: 6 O at 2.06–2.12 Å
   H: 1 O at 0.97–0.98 Å
   O: 0 to 6 V at 1.60–2.34 Å, 0 to 1 K at 2.76–3.14 Å, 0 to 2 H at 0.97–0.98 Å, 0 to 1 Zn at 2.06–2.12 Å

b) P-1, 467.1 Å³ per formula unit, energy above the lowest 307.5 kcal/mol; a = 8.866 Å, b = 10.313 Å, c = 11.656 Å, α = 106.9 °, β = 109.2 °, γ = 97.1 °
   K: 9 O at 2.70–3.51 Å, 2 H at 2.83–2.86 Å
   V: 6 O at 1.60–2.47 Å
   Zn: 4 O at 1.89–2.14 Å
   H: 0 to 1 O at 0.96–1.00 Å, 0 to 1 K at 2.83–2.86 Å
   O: 0 to 2 H at 0.96–1.00 Å, 0 to 6 V at 1.60–2.47 Å, 0 to 2 K at 2.70–3.51 Å, 0 to 1 O at 1.21–1.48 Å, 0 to 1 Zn at 1.89–2.14 Å